## Relaxed crystal structure (computed, ±0.03 eV per atom)

### NiI2O6
Space group P2_1/c (No. 14), 36 atoms in the conventional cell
Cell: a = 6.592 Å, b = 10.670 Å, c = 8.329 Å, β = 119.39 °
Ni ×4 at 0.8783 0.9012 0.0731
I ×4 at 0.6458 0.2079 0.9330
I ×4 at 0.2320 0.0793 0.4779
O ×4 at 0.8541 0.0785 0.9820
O ×4 at 0.6146 0.9001 0.6508
O ×4 at 0.5917 0.6104 0.5978
O ×4 at 0.5540 0.2247 0.6919
O ×4 at 0.9599 0.7151 0.1091
O ×4 at 0.9684 0.4545 0.1589
Volume 127.6 Å³ per formula unit, formation energy -4.72 eV per formula unit